## Crystal structure (calculated, machine-learned potential, ±0.7 kcal/mol per atom)

### Ta2TeO8
Space group C2/c (No. 15), 44 atoms in the conventional cell
Cell: a = 18.842 Å, b = 5.835 Å, c = 5.137 Å, β = 91.68 °
Ta ×8 at 0.1401 0.8242 0.2269; neighbours 6 O at 1.71–2.58 Å
Te ×4 at 0.5000 0.8451 0.2500; neighbours 6 O at 1.83–2.02 Å
O ×8 at 0.0600 0.8600 0.9139; neighbours 1 Te at 1.83 Å, 2 Ta at 2.18–2.58 Å
O ×8 at 0.0534 0.6054 0.4251; neighbours 2 Te at 2.00–2.02 Å, 1 Ta at 2.33 Å
O ×8 at 0.1724 0.9037 0.5649; neighbours 2 Ta at 1.88–1.90 Å
O ×8 at 0.1902 0.3970 0.6144; neighbours 1 Ta at 1.71 Å
Volume 141.1 Å³ per formula unit, formation energy -515 kcal/mol